# Relaxed crystal structure (calculated, ±3 kJ/mol per atom)

LaTiNO2
Space group P1 (No. 1), 20 atoms in the conventional cell
Cell: a = 5.522 Å, b = 5.528 Å, c = 7.967 Å, α = 89.89 °, β = 89.58 °, γ = 89.97 °
La ×1; neighbours 8 O at 2.39–3.21 Å, 4 N at 2.65–2.91 Å
La ×1; neighbours 8 O at 2.48–3.17 Å, 4 N at 2.53–3.02 Å
La ×1; neighbours 4 N at 2.50–2.98 Å, 8 O at 2.53–3.20 Å
La ×1; neighbours 8 O at 2.42–3.19 Å, 4 N at 2.61–2.88 Å
Ti ×1; neighbours 1 N at 1.83 Å, 5 O at 1.98–2.12 Å
Ti ×1; neighbours 1 N at 1.84 Å, 5 O at 1.97–2.11 Å
Ti ×1; neighbours 3 N at 1.86–2.03 Å, 3 O at 2.00–2.13 Å
Ti ×1; neighbours 3 N at 1.87–2.03 Å, 3 O at 1.99–2.12 Å
N ×1; neighbours 2 Ti at 1.83–2.03 Å, 4 La at 2.67–2.86 Å
N ×1; neighbours 2 Ti at 1.86–1.98 Å, 4 La at 2.50–3.02 Å
N ×1; neighbours 2 Ti at 1.87–1.98 Å, 4 La at 2.53–2.98 Å
N ×1; neighbours 2 Ti at 1.84–2.03 Å, 4 La at 2.67–2.86 Å
O ×1; neighbours 2 Ti at 2.00–2.02 Å, 4 La at 2.51–3.19 Å
O ×1; neighbours 2 Ti at 1.98–2.01 Å, 4 La at 2.53–3.17 Å
O ×1; neighbours 2 Ti at 2.03–2.11 Å, 4 La at 2.52–3.01 Å
O ×1; neighbours 2 Ti at 1.97–2.02 Å, 4 La at 2.49–3.20 Å
O ×1; neighbours 2 Ti at 2.00–2.12 Å, 4 La at 2.42–3.12 Å
O ×1; neighbours 2 Ti at 1.99–2.13 Å, 4 La at 2.39–3.15 Å
O ×1; neighbours 2 Ti at 1.99–2.03 Å, 4 La at 2.48–3.21 Å
O ×1; neighbours 2 Ti at 2.03–2.12 Å, 4 La at 2.53–3.01 Å
Volume 60.8 Å³ per formula unit, formation energy -1416 kJ/mol